## Relaxed crystal structure (computed, ±0.03 eV/atom)

YbCl3
Space group P6_3/mmc (No. 194), 8 atoms in the conventional cell
Cell: a = 9.107 Å, c = 3.517 Å
Yb ×2 at 0.6667 0.3333 0.2500; neighbours 6 Cl at 2.61 Å
Cl ×6 at 0.4220 0.2110 0.7500; neighbours 2 Yb at 2.61 Å
Volume 126.3 Å³ per formula unit, formation energy -2.319 eV/atom